## Lowest-energy products of mixtures of solids, 0 K (computed)

2 ReF7 + 7 Be → 2 Re + 7 BeF2   -1021 ± 10 kcal/mol
3 Np2O5 + 2 TcO2 → 6 NpO2 + Tc2O7   -6 ± 10 kcal/mol
LaF3 + FeF2: no products of lower energy found
BiCl3 + PdCl2: no products of lower energy found

* * *

AsBr3 + BBr3: no products of lower energy found

CoBr2 + FeBr3: no products of lower energy found

* * *

6 HCl + 2 Er -> 3 H2 + 2 ErCl3   -12.66 ± 0.7 eV
SmBr3 + MnBr2: no products of lower energy found
BI3 + SrI2: no products of lower energy found
PtSe2 + 2 Sr -> Pt + 2 SrSe   -8.35 ± 0.19 eV

* * *

LiF + XeF2: no products of lower energy found

Na2Se + PtSe2: no products of lower energy found

2 MgSe + SiSe2 ⟶ Mg2SiSe4
Formation energies (kJ/mol): MgSe -294; SiSe2 -151; Mg2SiSe4 -761.
ΔE = 1×(-761) − 2×(-294) − 1×(-151) = -22 ± 20 kJ/mol

4 MnSe + 19 Pd ⟶ 4 MnPd3 + Pd7Se4
Formation energies (kJ/mol): MnSe -184.8; Pd 0.0; MnPd3 -140.5; Pd7Se4 -325.0.
ΔE = 4×(-140.5) + 1×(-325.0) − 4×(-184.8) − 19×(0.0) ≈ -148 ± 100 kJ/mol

SrTe + Rb2Te: no products of lower energy found

4 AlBr3 + 3 Pa ⟶ 4 Al + 3 PaBr4
Formation energies (kJ/mol): AlBr3 -497; Pa 0; Al 0; PaBr4 -818.
ΔE = 4×(0) + 3×(-818) − 4×(-497) − 3×(0) = -466 ± 40 kJ/mol

RuSe2 + 8 Pd ⟶ Ru + 2 Pd4Se
Formation energies (kJ/mol): RuSe2 -162.5; Pd 0.0; Ru 0.0; Pd4Se -94.2.
ΔE = 1×(0.0) + 2×(-94.2) − 1×(-162.5) − 8×(0.0) ≈ -26 ± 40 kJ/mol

EuTe + Sm2Te3: no products of lower energy found

SrBr2 + Tm: no products of lower energy found

AlN + TbN: no products of lower energy found